# Crystal structures (computed, ±6 kJ/mol per atom)

Pr2AgIn
Space group Fm-3m (No. 225), 16 atoms in the conventional cell
Cell: a = 7.592 Å
Pr ×8; neighbours 4 Ag at 3.29 Å, 4 In at 3.29 Å, 6 Pr at 3.80 Å
In ×4; neighbours 8 Pr at 3.29 Å
Ag ×4; neighbours 8 Pr at 3.29 Å
Volume 109.4 Å³ per formula unit, formation energy -161 kJ/mol

Na2NbO4F5
Space group Aea2 (No. 41), 48 atoms in the conventional cell
Cell: a = 10.697 Å, b = 9.953 Å, c = 6.744 Å
Na ×8; neighbours 4 F at 2.18–2.53 Å, 3 O at 2.45–3.01 Å
Nb ×4; neighbours 5 F at 1.92–2.01 Å, 2 O at 1.93 Å
O ×8; neighbours 2 Na at 2.85–3.01 Å
O ×8; neighbours 1 O at 1.47 Å, 1 Nb at 1.93 Å, 1 Na at 2.45 Å
F ×8; neighbours 1 Nb at 1.99 Å, 2 Na at 2.23–2.53 Å
F ×8; neighbours 1 Nb at 1.92 Å, 1 Na at 2.25 Å
F ×4; neighbours 1 Nb at 2.01 Å, 2 Na at 2.18 Å
Volume 179.5 Å³ per formula unit, formation energy -2150 kJ/mol

Pu6Fe
Space group I4/mcm (No. 140), 28 atoms in the conventional cell
Cell: a = 11.005 Å, c = 5.362 Å
Pu ×8; neighbours 15 Pu at 3.05–4.33 Å
Pu ×16; neighbours 2 Fe at 2.84 Å, 14 Pu at 3.05–4.41 Å
Fe ×4; neighbours 2 Fe at 2.68 Å, 8 Pu at 2.84 Å
Volume 162.3 Å³ per formula unit, formation energy 17 kJ/mol

AlSi2O6
Space group P-1 (No. 2), 18 atoms in the conventional cell
Cell: a = 5.211 Å, b = 5.215 Å, c = 9.373 Å, α = 86.04 °, β = 79.66 °, γ = 60.11 °
Al ×2; neighbours 6 O at 1.84–1.90 Å
Si ×2; neighbours 4 O at 1.61–1.63 Å
Si ×2; neighbours 4 O at 1.61–1.63 Å
O ×2; neighbours 1 Si at 1.63 Å, 2 Al at 1.84–1.90 Å
O ×2; neighbours 1 Si at 1.63 Å, 2 Al at 1.84–1.90 Å
O ×2; neighbours 1 O at 1.58 Å, 2 Al at 1.85 Å
O ×2; neighbours 2 Si at 1.61 Å
O ×2; neighbours 2 Si at 1.61 Å
O ×2; neighbours 2 Si at 1.61 Å
Volume 108.6 Å³ per formula unit, formation energy -2631 kJ/mol